Relaxed crystal structures (computed, ±0.05 eV per atom)

YbRu2Ge2
Space group I4/mmm (No. 139), 10 atoms in the conventional cell
Cell: a = 4.209 Å, c = 9.849 Å
Yb ×2; neighbours 8 Ru at 3.24 Å, 10 Ge at 3.24–3.65 Å, 4 Yb at 4.21 Å
Ge ×4; neighbours 4 Ru at 2.41 Å, 1 Ge at 2.56 Å, 5 Yb at 3.24–3.65 Å
Ru ×4; neighbours 4 Ge at 2.41 Å, 4 Ru at 2.98 Å, 4 Yb at 3.24 Å
Volume 87.3 Å³ per formula unit, formation energy -2.73 eV per formula unit

Ni2N11Cl8
Space group P1 (No. 1), 21 atoms in the conventional cell
Cell: a = 6.700 Å, b = 6.950 Å, c = 10.917 Å, α = 100.35 °, β = 94.22 °, γ = 106.01 °
Ni ×1; neighbours 4 Cl at 2.14–2.32 Å
Ni ×1; neighbours 2 N at 1.82–2.23 Å, 4 Cl at 2.17–2.24 Å
N ×1; neighbours 1 N at 1.10 Å
N ×1; neighbours 1 N at 1.10 Å, 1 Ni at 2.23 Å
N ×1; neighbours 1 Ni at 1.82 Å
N ×1; neighbours 1 N at 1.10 Å
N ×1; neighbours 1 N at 1.18 Å
N ×1; neighbours 1 N at 1.10 Å
N ×1; neighbours 1 N at 1.10 Å
N ×1; neighbours 1 N at 1.18 Å
N ×1; neighbours 2 Cl at 1.59–1.69 Å
N ×1; neighbours 2 N at 1.18 Å
N ×1; neighbours 1 N at 1.10 Å
Cl ×1; neighbours 1 Ni at 2.17 Å
Cl ×1; neighbours 1 Ni at 2.26 Å
Cl ×1; neighbours 1 N at 1.69 Å
Cl ×1; neighbours 2 Ni at 2.24–2.32 Å
Cl ×1; neighbours 1 Ni at 2.17 Å
Cl ×1; neighbours 1 Ni at 2.14 Å
Cl ×1; neighbours 1 N at 1.59 Å
Cl ×1; neighbours 2 Ni at 2.24–2.30 Å
Volume 476.6 Å³ per formula unit, formation energy 7.05 eV per formula unit

CaSm4Mo4O14
Space group Cm (No. 8), 46 atoms in the conventional cell
Cell: a = 12.352 Å, b = 7.023 Å, c = 8.114 Å, β = 123.17 °
Ca ×2; neighbours 6 O at 2.25–2.55 Å
Sm ×4; neighbours 7 O at 2.26–2.53 Å
Sm ×2; neighbours 8 O at 2.35–2.63 Å
Sm ×2; neighbours 8 O at 2.34–3.10 Å
Mo ×2; neighbours 5 O at 2.01–2.07 Å, 2 Mo at 2.59 Å
Mo ×4; neighbours 5 O at 1.89–2.20 Å, 2 Mo at 2.59–2.76 Å
Mo ×2; neighbours 6 O at 2.05–2.14 Å
O ×4; neighbours 2 Mo at 1.89–2.14 Å, 2 Sm at 2.43–2.53 Å
O ×2; neighbours 2 Mo at 1.92 Å, 2 Sm at 2.45–3.10 Å
O ×2; neighbours 2 Mo at 2.20 Å, 2 Sm at 2.36–2.63 Å, 1 Ca at 2.55 Å
O ×2; neighbours 4 Sm at 2.26–2.43 Å
O ×4; neighbours 1 Mo at 2.07 Å, 1 Ca at 2.28 Å, 2 Sm at 2.28–2.37 Å
O ×4; neighbours 2 Mo at 1.98–2.02 Å, 2 Sm at 2.36–2.48 Å
O ×2; neighbours 1 Mo at 2.11 Å, 1 Ca at 2.25 Å, 2 Sm at 2.32 Å
O ×4; neighbours 2 Mo at 2.08–2.18 Å, 1 Ca at 2.34 Å, 1 Sm at 2.37 Å
O ×2; neighbours 4 Sm at 2.30–2.35 Å
O ×2; neighbours 2 Mo at 2.01–2.05 Å, 2 Sm at 2.49 Å
Volume 294.6 Å³ per formula unit, formation energy -63.17 eV per formula unit